Crystal structures (calculated, machine-learned potential, ±0.03 eV per atom)

### CaVGe4O12
Space group Cm (No. 8), 36 atoms in the conventional cell
Cell: a = 5.718 Å, b = 9.084 Å, c = 8.791 Å, β = 104.82 °
Ca ×2; neighbours 7 O at 2.28–2.53 Å
V ×2; neighbours 4 O at 1.62–1.89 Å
Ge ×4; neighbours 4 O at 1.73–1.78 Å
Ge ×4; neighbours 5 O at 1.79–1.95 Å
O ×4; neighbours 2 Ge at 1.75–1.76 Å
O ×4; neighbours 2 Ge at 1.79 Å, 1 Ca at 2.39 Å
O ×2; neighbours 2 Ge at 1.78 Å, 1 Ca at 2.53 Å
O ×2; neighbours 1 V at 1.89 Å, 1 Ca at 2.48 Å
O ×2; neighbours 1 V at 1.62 Å
O ×2; neighbours 2 Ge at 1.82 Å, 1 Ca at 2.46 Å
O ×4; neighbours 2 Ge at 1.73–1.95 Å, 1 Ca at 2.28 Å
O ×4; neighbours 1 V at 1.71 Å, 1 Ge at 1.83 Å
Volume 220.7 Å³ per formula unit, formation energy -35.32 eV per formula unit

---

### Sc2O3
Space group C2/m (No. 12), 30 atoms in the conventional cell
Cell: a = 13.183 Å, b = 3.186 Å, c = 7.976 Å, β = 100.54 °
Sc ×4; neighbours 6 O at 2.03–2.26 Å
Sc ×4; neighbours 7 O at 2.06–2.34 Å
Sc ×4; neighbours 7 O at 2.08–2.55 Å
O ×4; neighbours 4 Sc at 2.03–2.09 Å
O ×4; neighbours 4 Sc at 2.06–2.34 Å
O ×4; neighbours 5 Sc at 2.07–2.28 Å
O ×2; neighbours 6 Sc at 2.26–2.55 Å
O ×4; neighbours 4 Sc at 2.03–2.32 Å
Volume 54.9 Å³ per formula unit, formation energy -19.58 eV per formula unit